Crystal structures (calculated, ±3 kJ/mol per atom)

Rb2HgTaF6
Space group C2/m (No. 12), 20 atoms in the conventional cell
Cell: a = 9.121 Å, b = 9.747 Å, c = 6.472 Å, β = 126.75 °
Rb ×4 at 0.5000 0.2660 0.0000; neighbours 6 F at 2.77–2.90 Å
Ta ×2 at 0.5000 0.5000 0.5000; neighbours 6 F at 1.98 Å
Hg ×2 at 0.5000 0.0000 0.5000
F ×4 at 0.8988 0.0000 0.6980; neighbours 1 Ta at 1.98 Å, 2 Rb at 2.78 Å
F ×8 at 0.1545 0.1514 0.7376; neighbours 1 Ta at 1.98 Å, 2 Rb at 2.77–2.90 Å
Volume 230.5 Å³ per formula unit, formation energy -2692 kJ/mol

Rb2TlHgF6
Space group Fm-3m (No. 225), 40 atoms in the conventional cell
Cell: a = 9.092 Å
Rb ×8 at 0.7500 0.7500 0.2500; neighbours 12 F at 3.21 Å
Tl ×4 at 0.5000 0.5000 0.5000; neighbours 6 F at 2.27 Å
Hg ×4 at 0.5000 0.5000 0.0000; neighbours 6 F at 2.27 Å
F ×24 at 0.7502 0.0000 0.0000; neighbours 1 Hg at 2.27 Å, 1 Tl at 2.27 Å, 4 Rb at 3.21 Å
Volume 187.9 Å³ per formula unit, formation energy -2061 kJ/mol

Rb2HgYF6
Space group Fm-3m (No. 225), 40 atoms in the conventional cell
Cell: a = 9.305 Å
Rb ×8 at 0.2500 0.2500 0.7500; neighbours 12 F at 3.29 Å
Y ×4 at 0.5000 0.0000 0.5000; neighbours 6 F at 2.15 Å
Hg ×4 at 0.5000 0.0000 0.0000; neighbours 6 F at 2.50 Å
F ×24 at 0.2309 0.0000 0.0000; neighbours 1 Y at 2.15 Å, 1 Hg at 2.50 Å, 4 Rb at 3.29 Å
Volume 201.4 Å³ per formula unit, formation energy -2892 kJ/mol